## Relaxed crystal structures (computed, machine-learned potential, ±0.7 kcal/mol per atom)

Cu2Tl2SnTe4
Space group Fmm2 (No. 42), 36 atoms in the conventional cell
Cell: a = 11.801 Å, b = 11.844 Å, c = 7.117 Å
Tl ×8 at 0.7500 0.2500 0.5002; neighbours 2 Cu at 3.45 Å, 2 Tl at 3.56 Å
Cu ×8 at 0.8887 0.5000 0.0939; neighbours 4 Te at 2.58–2.69 Å, 1 Cu at 2.63 Å, 1 Sn at 3.23 Å, 2 Tl at 3.45 Å
Sn ×4 at 0.0000 0.5000 0.5092; neighbours 4 Te at 2.76–2.78 Å, 2 Cu at 3.23 Å
Te ×8 at 0.8176 0.5000 0.7508; neighbours 2 Cu at 2.58–2.68 Å, 1 Sn at 2.76 Å
Te ×8 at 0.0000 0.3247 0.2486; neighbours 2 Cu at 2.69 Å, 1 Sn at 2.78 Å
Volume 248.7 Å³ per formula unit, formation energy -49 kcal/mol

---

ZrV2O7
Space group Pa-3 (No. 205), 40 atoms in the conventional cell
Cell: a = 8.887 Å
Zr ×4 at 0.0000 0.5000 0.0000; neighbours 6 O at 2.07 Å
V ×8 at 0.8852 0.8852 0.8852; neighbours 4 O at 1.69–1.77 Å
O ×4 at 0.5000 0.5000 0.0000; neighbours 2 V at 1.77 Å
O ×24 at 0.2963 0.4058 0.5635; neighbours 1 V at 1.69 Å, 1 Zr at 2.07 Å
Volume 175.5 Å³ per formula unit, formation energy -631 kcal/mol
Same arrangement of atoms: SnP2O7, ZrP2O7, HfP2O7, SiP2O7